Relaxed crystal structures (computed, from a machine-learned potential, ±3 kJ/mol per atom)

### Na3ScTaSi2PO12
Space group Cc (No. 9), 80 atoms in the conventional cell
Cell: a = 15.383 Å, b = 8.968 Å, c = 8.998 Å, β = 125.54 °
Na ×4 at 0.2576 0.2518 0.5030; neighbours 6 O at 2.42–2.59 Å
Na ×4 at 0.1762 0.9138 0.6091; neighbours 8 O at 2.36–2.83 Å
Na ×4 at 0.8231 0.9461 0.8913; neighbours 8 O at 2.40–3.02 Å
Sc ×4 at 0.3965 0.2516 0.3543; neighbours 6 O at 1.93–2.17 Å
Ta ×4 at 0.6054 0.7566 0.6505; neighbours 6 O at 1.93–2.12 Å
Si ×4 at 0.0004 0.0453 0.2583; neighbours 4 O at 1.59–1.68 Å
Si ×4 at 0.6478 0.0959 0.5350; neighbours 4 O at 1.57–1.67 Å
P ×4 at 0.8478 0.6028 0.9597; neighbours 4 O at 1.50–1.58 Å
O ×4 at 0.3284 0.1378 0.1011; neighbours 1 P at 1.50 Å, 1 Sc at 2.13 Å, 1 Na at 2.43 Å
O ×4 at 0.4205 0.4506 0.2792; neighbours 1 Si at 1.59 Å, 1 Sc at 2.02 Å, 2 Na at 2.42–2.89 Å
O ×4 at 0.5362 0.1665 0.4619; neighbours 1 Si at 1.57 Å, 1 Sc at 1.93 Å, 1 Na at 2.83 Å
O ×4 at 0.6655 0.8700 0.8720; neighbours 1 Si at 1.67 Å, 1 Ta at 1.93 Å, 1 Na at 2.43 Å
O ×4 at 0.5754 0.5752 0.7341; neighbours 1 Si at 1.68 Å, 1 Ta at 1.96 Å, 2 Na at 2.78 Å
O ×4 at 0.4593 0.8318 0.5214; neighbours 1 P at 1.58 Å, 1 Ta at 1.95 Å, 1 Na at 3.02 Å
O ×4 at 0.2376 0.3284 0.2269; neighbours 1 Si at 1.61 Å, 1 Sc at 2.12 Å, 3 Na at 2.36–2.42 Å
O ×4 at 0.9297 0.8487 0.5867; neighbours 1 Si at 1.59 Å, 1 Sc at 2.04 Å, 2 Na at 2.41–2.45 Å
O ×4 at 0.3365 0.0615 0.4173; neighbours 1 P at 1.51 Å, 1 Sc at 2.17 Å, 2 Na at 2.42–2.46 Å
O ×4 at 0.7660 0.6881 0.7793; neighbours 1 P at 1.56 Å, 1 Ta at 2.12 Å, 3 Na at 2.47–2.80 Å
O ×4 at 0.0874 0.1350 0.4481; neighbours 1 Si at 1.64 Å, 1 Ta at 2.00 Å, 2 Na at 2.37–2.59 Å
O ×4 at 0.6527 0.9142 0.5608; neighbours 1 Si at 1.64 Å, 1 Ta at 1.97 Å, 2 Na at 2.44–2.60 Å
Volume 252.5 Å³ per formula unit, formation energy -5726 kJ/mol

### Na17Sc5Zr7Si6P12O72
Space group P1 (No. 1), 119 atoms in the conventional cell
Cell: a = 8.999 Å, b = 9.018 Å, c = 22.090 Å, α = 90.38 °, β = 90.47 °, γ = 119.29 °
Na: neighbours 6 to 8 O at 2.31–3.04 Å
Zr: neighbours 6 O at 1.93–2.26 Å
Sc: neighbours 6 O at 1.94–2.30 Å
Si: neighbours 4 O at 1.59–1.64 Å
P: neighbours 4 O at 1.52–1.55 Å
O: neighbours 0 to 1 P at 1.52–1.55 Å, 0 to 1 Zr at 1.93–2.26 Å, 0 to 3 Na at 2.31–3.04 Å, 0 to 1 Si at 1.59–1.64 Å, 0 to 1 Sc at 1.94–2.30 Å
Volume 1563.4 Å³ per formula unit, formation energy -34838 kJ/mol

### Na25Sc5Zr11Si12P12O96
Space group P1 (No. 1), 161 atoms in the conventional cell
Cell: a = 8.990 Å, b = 8.993 Å, c = 30.730 Å, α = 81.85 °, β = 81.94 °, γ = 60.20 °
Na: neighbours 5 to 8 O at 2.23–3.05 Å
Zr: neighbours 6 O at 1.95–2.25 Å
Sc: neighbours 6 O at 1.96–2.25 Å
Si: neighbours 4 O at 1.59–1.64 Å
P: neighbours 4 O at 1.51–1.56 Å
O: neighbours 0 to 1 P at 1.51–1.56 Å, 0 to 1 Sc at 1.96–2.25 Å, 0 to 3 Na at 2.23–3.05 Å, 0 to 1 Si at 1.59–1.64 Å, 0 to 1 Zr at 1.95–2.25 Å
Volume 2127.2 Å³ per formula unit, formation energy -47300 kJ/mol

### Na7Sc2Zr2Si3P3O24
Space group P1 (No. 1), 123 atoms in the conventional cell
Cell: a = 9.054 Å, b = 9.060 Å, c = 21.896 Å, α = 89.52 °, β = 89.72 °, γ = 60.12 °
Na: neighbours 6 to 8 O at 2.38–3.04 Å
Zr: neighbours 6 O at 2.00–2.18 Å
Sc: neighbours 6 O at 1.98–2.23 Å
Si: neighbours 4 O at 1.61–1.64 Å
P: neighbours 4 O at 1.52–1.55 Å
O: neighbours 0 to 1 P at 1.52–1.55 Å, 0 to 1 Zr at 2.00–2.18 Å, 0 to 3 Na at 2.38–3.04 Å, 0 to 1 Si at 1.61–1.64 Å, 0 to 1 Sc at 1.98–2.23 Å
Volume 519.1 Å³ per formula unit, formation energy -12017 kJ/mol

### Na3ScZrSiP2O12
Space group Cc (No. 9), 240 atoms in the conventional cell
Cell: a = 15.599 Å, b = 8.981 Å, c = 22.069 Å, β = 90.30 °
Na ×4 at 0.5020 0.5086 0.4978; neighbours 6 O at 2.39–2.57 Å
Na ×4 at 0.8340 0.5070 0.8301; neighbours 6 O at 2.38–2.57 Å
Na ×4 at 0.6575 0.9608 0.1630; neighbours 6 O at 2.37–2.67 Å
Na ×4 at 0.5013 0.1377 0.2467; neighbours 7 O at 2.38–2.91 Å
Na ×4 at 0.8149 0.1793 0.2368; neighbours 7 O at 2.39–2.94 Å
Na ×4 at 0.8308 0.1394 0.5736; neighbours 8 O at 2.37–3.01 Å
Na ×4 at 0.6566 0.6992 0.5943; neighbours 7 O at 2.38–2.83 Å
Na ×4 at 0.8510 0.1713 0.9212; neighbours 7 O at 2.33–2.91 Å
Na ×4 at 0.6686 0.6391 0.9080; neighbours 7 O at 2.39–2.81 Å
Zr ×4 at 0.5003 0.4967 0.6472; neighbours 6 O at 2.01–2.17 Å
Zr ×4 at 0.8367 0.4949 0.9798; neighbours 6 O at 2.01–2.17 Å
Zr ×4 at 0.6668 0.0011 0.3143; neighbours 6 O at 1.97–2.16 Å
Sc ×4 at 0.5025 0.5038 0.3543; neighbours 6 O at 2.02–2.19 Å
Sc ×4 at 0.8302 0.5050 0.6862; neighbours 6 O at 1.99–2.17 Å
Sc ×4 at 0.6665 0.0003 0.0192; neighbours 6 O at 2.00–2.16 Å
Si ×4 at 0.6497 0.3510 0.2518; neighbours 4 O at 1.60–1.66 Å
Si ×4 at 0.8331 0.8051 0.5831; neighbours 4 O at 1.61–1.63 Å
Si ×4 at 0.8176 0.8502 0.9186; neighbours 4 O at 1.60–1.65 Å
P ×4 at 0.8531 0.8485 0.2541; neighbours 4 O at 1.52–1.55 Å
P ×4 at 0.5005 0.7935 0.2501; neighbours 4 O at 1.51–1.54 Å
P ×4 at 0.6851 0.3598 0.5785; neighbours 4 O at 1.52–1.54 Å
P ×4 at 0.9813 0.3604 0.5896; neighbours 4 O at 1.51–1.55 Å
P ×4 at 0.5185 0.8557 0.9125; neighbours 4 O at 1.51–1.54 Å
P ×4 at 0.6650 0.2956 0.9228; neighbours 4 O at 1.52–1.56 Å
O ×4 at 0.9024 0.8852 0.3118; neighbours 1 P at 1.52 Å, 1 Sc at 2.11 Å, 1 Na at 2.60 Å
O ×4 at 0.9938 0.1901 0.3038; neighbours 1 P at 1.51 Å, 1 Sc at 2.02 Å
O ×4 at 0.6015 0.4045 0.3118; neighbours 1 Si at 1.60 Å, 1 Sc at 2.02 Å, 1 Na at 2.39 Å
O ×4 at 0.5907 0.6128 0.6919; neighbours 1 Si at 1.64 Å, 1 Zr at 2.01 Å, 2 Na at 2.51–2.91 Å
O ×4 at 0.5056 0.3007 0.6917; neighbours 1 P at 1.54 Å, 1 Zr at 2.02 Å
O ×4 at 0.8987 0.0779 0.6992; neighbours 1 P at 1.55 Å, 1 Zr at 2.09 Å, 2 Na at 2.78–3.01 Å
O ×4 at 0.7462 0.3935 0.6307; neighbours 1 P at 1.52 Å, 1 Sc at 2.05 Å, 1 Na at 2.93 Å
O ×4 at 0.8262 0.6973 0.6411; neighbours 1 Si at 1.61 Å, 1 Sc at 1.99 Å, 2 Na at 2.39–2.83 Å
O ×4 at 0.9428 0.4105 0.6490; neighbours 1 P at 1.51 Å, 1 Sc at 2.12 Å, 1 Na at 2.38 Å
O ×4 at 0.9198 0.5985 0.0370; neighbours 1 P at 1.55 Å, 1 Zr at 2.03 Å, 1 Na at 2.85 Å
O ×4 at 0.8384 0.2962 0.0217; neighbours 1 Si at 1.63 Å, 1 Zr at 2.01 Å, 1 Na at 2.49 Å
O ×4 at 0.7256 0.5825 0.0192; neighbours 1 P at 1.54 Å, 1 Zr at 2.10 Å, 1 Na at 2.66 Å
O ×4 at 0.5751 0.9145 0.9627; neighbours 1 P at 1.51 Å, 1 Sc at 2.04 Å
O ×4 at 0.6609 0.2161 0.9834; neighbours 1 P at 1.52 Å, 1 Sc at 2.09 Å, 1 Na at 2.56 Å
O ×4 at 0.7694 0.9157 0.9775; neighbours 1 Si at 1.62 Å, 1 Sc at 2.00 Å, 2 Na at 2.37–2.91 Å
O ×4 at 0.7550 0.1128 0.3599; neighbours 1 Si at 1.65 Å, 1 Zr at 1.97 Å, 2 Na at 2.81–2.94 Å
O ×4 at 0.6666 0.8196 0.3712; neighbours 1 P at 1.54 Å, 1 Zr at 2.06 Å
O ×4 at 0.5547 0.0945 0.3508; neighbours 1 P at 1.54 Å, 1 Zr at 2.10 Å, 1 Na at 2.47 Å
O ×4 at 0.9087 0.0680 0.4149; neighbours 1 Si at 1.60 Å, 1 Sc at 2.07 Å, 2 Na at 2.33–2.39 Å
O ×4 at 0.5914 0.5942 0.4172; neighbours 1 P at 1.52 Å, 1 Sc at 2.12 Å, 2 Na at 2.39–2.43 Å
O ×4 at 0.5139 0.3144 0.4166; neighbours 1 P at 1.53 Å, 1 Sc at 2.19 Å, 3 Na at 2.46–2.55 Å
O ×4 at 0.5999 0.4451 0.5847; neighbours 1 P at 1.54 Å, 1 Zr at 2.13 Å, 2 Na at 2.46–2.51 Å
O ×4 at 0.9157 0.9165 0.5837; neighbours 1 Si at 1.63 Å, 1 Zr at 2.05 Å, 2 Na at 2.41–2.47 Å
O ×4 at 0.9865 0.1880 0.5877; neighbours 1 P at 1.55 Å, 1 Zr at 2.17 Å, 3 Na at 2.49–2.66 Å
O ×4 at 0.7455 0.5840 0.7480; neighbours 1 Si at 1.61 Å, 1 Sc at 2.03 Å, 2 Na at 2.38–2.40 Å
O ×4 at 0.9210 0.6071 0.7486; neighbours 1 P at 1.53 Å, 1 Sc at 2.17 Å, 3 Na at 2.43–2.55 Å
O ×4 at 0.8492 0.3194 0.7475; neighbours 1 P at 1.52 Å, 1 Sc at 2.17 Å, 2 Na at 2.40–2.49 Å
O ×4 at 0.9259 0.4155 0.9162; neighbours 1 P at 1.54 Å, 1 Zr at 2.11 Å, 2 Na at 2.49–2.51 Å
O ×4 at 0.7501 0.3846 0.9169; neighbours 1 P at 1.56 Å, 1 Zr at 2.17 Å, 3 Na at 2.48–2.62 Å
O ×4 at 0.8221 0.6691 0.9196; neighbours 1 Si at 1.63 Å, 1 Zr at 2.07 Å, 2 Na at 2.42–2.46 Å
O ×4 at 0.5707 0.0762 0.0824; neighbours 1 P at 1.52 Å, 1 Sc at 2.16 Å, 2 Na at 2.44–2.46 Å
O ×4 at 0.7480 0.0901 0.0846; neighbours 1 Si at 1.63 Å, 1 Sc at 2.08 Å, 3 Na at 2.38–2.52 Å
O ×4 at 0.6709 0.8072 0.0763; neighbours 1 P at 1.52 Å, 1 Sc at 2.15 Å, 2 Na at 2.37–2.54 Å
O ×4 at 0.7630 0.9187 0.2548; neighbours 1 P at 1.54 Å, 1 Zr at 2.13 Å, 2 Na at 2.51–2.63 Å
O ×4 at 0.5805 0.8925 0.2516; neighbours 1 P at 1.53 Å, 1 Zr at 2.16 Å, 2 Na at 2.38–2.53 Å
O ×4 at 0.6573 0.1671 0.2502; neighbours 1 Si at 1.66 Å, 1 Zr at 2.06 Å, 3 Na at 2.45–2.67 Å
Volume 257.6 Å³ per formula unit, formation energy -5845 kJ/mol

### Na5Sc3SnP6O24
Space group P1 (No. 1), 117 atoms in the conventional cell
Cell: a = 8.844 Å, b = 8.852 Å, c = 21.903 Å, α = 89.93 °, β = 89.81 °, γ = 60.08 °
Na: neighbours 6 to 9 O at 2.31–3.05 Å
Sc: neighbours 6 O at 1.96–2.18 Å
Sn: neighbours 6 O at 1.98–2.08 Å
P: neighbours 4 O at 1.50–1.57 Å
O: neighbours 1 P at 1.50–1.57 Å, 0 to 1 Sc at 1.96–2.18 Å, 0 to 3 Na at 2.31–3.05 Å, 0 to 1 Sn at 1.98–2.08 Å
Volume 495.4 Å³ per formula unit, formation energy -10758 kJ/mol

### Na6Sc5Ta3P12O48
Space group P1 (No. 1), 222 atoms in the conventional cell
Cell: a = 8.741 Å, b = 15.159 Å, c = 22.246 Å, α = 89.79 °, β = 89.94 °, γ = 89.91 °
Na: neighbours 5 to 9 O at 2.29–3.05 Å
Sc: neighbours 6 O at 1.98–2.21 Å
Ta: neighbours 6 O at 1.92–2.01 Å
P: neighbours 4 O at 1.49–1.59 Å
O: neighbours 1 P at 1.49–1.59 Å, 0 to 1 Ta at 1.92–2.01 Å, 0 to 3 Na at 2.29–3.05 Å, 0 to 1 Sc at 1.98–2.21 Å
Volume 982.5 Å³ per formula unit, formation energy -21021 kJ/mol

### Na10Sc7TaP12O48
Space group P1 (No. 1), 234 atoms in the conventional cell
Cell: a = 8.880 Å, b = 15.356 Å, c = 21.868 Å, α = 89.92 °, β = 89.98 °, γ = 89.96 °
Na: neighbours 6 to 10 O at 2.32–3.05 Å
Sc: neighbours 6 O at 1.99–2.17 Å
Ta: neighbours 6 O at 1.92–2.00 Å
P: neighbours 4 O at 1.50–1.58 Å
O: neighbours 1 P at 1.50–1.58 Å, 0 to 1 Ta at 1.92–2.00 Å, 0 to 1 Sc at 1.99–2.17 Å, 0 to 3 Na at 2.32–3.05 Å
Volume 994.0 Å³ per formula unit, formation energy -22470 kJ/mol